Crystal structures (computed, ±0.05 eV/atom)

### C2NCl
Space group P-1 (No. 2), 8 atoms in the conventional cell
Cell: a = 4.618 Å, b = 5.013 Å, c = 7.196 Å, α = 100.33 °, β = 107.43 °, γ = 94.77 °
C ×2 at 0.3767 0.6569 0.8459; neighbours 1 N at 1.19 Å
C ×2 at 0.2558 0.2227 0.3343; neighbours 1 N at 1.35 Å, 1 Cl at 1.71 Å
N ×2 at 0.5578 0.7387 0.7740; neighbours 2 C at 1.19–1.35 Å
Cl ×2 at 0.8800 0.1179 0.7131; neighbours 1 C at 1.71 Å
Volume 77.3 Å³ per formula unit, formation energy 1.249 eV/atom

### Li2MnP2O8
Space group Cc (No. 9), 52 atoms in the conventional cell
Cell: a = 8.741 Å, b = 4.553 Å, c = 13.256 Å, β = 95.58 °
Li ×4 at 0.3357 0.0448 0.3408; neighbours 4 O at 1.88–2.18 Å
Li ×4 at 0.0183 0.9229 0.7320; neighbours 5 O at 1.92–2.44 Å
Mn ×4 at 0.4959 0.4954 0.0020; neighbours 6 O at 1.83–2.03 Å
P ×4 at 0.3329 0.0211 0.1124; neighbours 4 O at 1.49–1.57 Å
P ×4 at 0.1617 0.5177 0.3905; neighbours 4 O at 1.49–1.57 Å
O ×4 at 0.4336 0.3067 0.1172; neighbours 1 P at 1.57 Å, 1 Mn at 1.88 Å, 1 Li at 2.04 Å
O ×4 at 0.3544 0.1262 0.7135; neighbours 1 P at 1.49 Å, 2 Li at 1.88–1.97 Å
O ×4 at 0.3820 0.1722 0.5263; neighbours 1 P at 1.54 Å, 1 Mn at 1.86 Å
O ×4 at 0.1651 0.1282 0.0855; neighbours 1 P at 1.55 Å, 1 Mn at 1.86 Å, 1 Li at 2.44 Å
O ×4 at 0.0492 0.7855 0.3767; neighbours 1 P at 1.57 Å, 1 Mn at 2.03 Å, 2 Li at 2.18–2.33 Å
O ×4 at 0.1717 0.6660 0.7981; neighbours 1 P at 1.49 Å, 2 Li at 1.92–1.99 Å
O ×4 at 0.1063 0.6672 0.9762; neighbours 1 P at 1.53 Å, 1 Mn at 1.83 Å
O ×4 at 0.3222 0.6569 0.4220; neighbours 1 P at 1.56 Å, 1 Mn at 1.90 Å, 1 Li at 2.08 Å
Volume 131.3 Å³ per formula unit, formation energy -2.370 eV/atom

### MgCr3P4O14
Space group P1 (No. 1), 44 atoms in the conventional cell
Cell: a = 7.234 Å, b = 7.932 Å, c = 9.346 Å, α = 90.09 °, β = 106.71 °, γ = 90.37 °
Mg ×1 at 0.5400 0.9038 0.0021; neighbours 4 O at 1.94–2.18 Å
Mg ×1 at 0.6059 0.4582 0.5891; neighbours 5 O at 1.99–2.21 Å
Cr ×1 at 0.8292 0.1382 0.4877; neighbours 5 O at 1.98–2.34 Å
Cr ×1 at 0.1738 0.6350 0.0111; neighbours 5 O at 1.98–2.32 Å
Cr ×1 at 0.1794 0.8681 0.5009; neighbours 5 O at 1.97–2.25 Å
Cr ×1 at 0.8165 0.3603 0.9957; neighbours 5 O at 2.01–2.27 Å
Cr ×1 at 0.9992 0.9987 0.9983; neighbours 6 O at 2.02–2.56 Å
Cr ×1 at 0.0077 0.5073 0.4966; neighbours 5 O at 1.99–2.47 Å
P ×1 at 0.4210 0.9718 0.2855; neighbours 4 O at 1.49–1.62 Å
P ×1 at 0.5688 0.4621 0.2180; neighbours 4 O at 1.49–1.65 Å
P ×1 at 0.5765 0.0466 0.7038; neighbours 4 O at 1.48–1.62 Å
P ×1 at 0.4200 0.5382 0.7954; neighbours 4 O at 1.52–1.59 Å
P ×1 at 0.1169 0.2142 0.2957; neighbours 4 O at 1.49–1.59 Å
P ×1 at 0.8704 0.7102 0.1979; neighbours 4 O at 1.50–1.58 Å
P ×1 at 0.8789 0.7931 0.6948; neighbours 4 O at 1.50–1.59 Å
P ×1 at 0.1086 0.2927 0.8002; neighbours 4 O at 1.49–1.60 Å
O ×1 at 0.1323 0.3866 0.3620; neighbours 1 P at 1.49 Å, 1 Cr at 1.99 Å
O ×1 at 0.8283 0.8788 0.1165; neighbours 1 P at 1.53 Å, 1 Mg at 2.06 Å, 1 Cr at 2.10 Å
O ×1 at 0.8418 0.6180 0.6251; neighbours 1 P at 1.52 Å, 1 Mg at 2.07 Å, 1 Cr at 2.12 Å
O ×1 at 0.1276 0.1186 0.8616; neighbours 1 P at 1.49 Å, 1 Cr at 2.02 Å
O ×1 at 0.6410 0.4343 0.3865; neighbours 1 P at 1.53 Å, 1 Mg at 1.99 Å
O ×1 at 0.3567 0.9379 0.1161; neighbours 1 P at 1.54 Å, 1 Mg at 1.94 Å, 1 Cr at 2.55 Å
O ×1 at 0.3504 0.5653 0.6276; neighbours 1 P at 1.52 Å, 1 Mg at 2.16 Å, 1 Cr at 2.47 Å
O ×1 at 0.6417 0.0593 0.8736; neighbours 1 P at 1.52 Å, 1 Mg at 2.00 Å, 1 Cr at 2.56 Å
O ×1 at 0.3397 0.8379 0.3638; neighbours 1 P at 1.50 Å, 1 Cr at 1.97 Å
O ×1 at 0.6524 0.3348 0.1349; neighbours 1 P at 1.50 Å, 1 Cr at 2.01 Å
O ×1 at 0.6570 0.1918 0.6300; neighbours 1 P at 1.54 Å, 1 Cr at 2.11 Å, 1 Mg at 2.16 Å
O ×1 at 0.3811 0.6831 0.8914; neighbours 1 P at 1.53 Å, 1 Cr at 2.15 Å, 1 Mg at 2.18 Å
O ×1 at 0.3302 0.1504 0.3129; neighbours 2 P at 1.59–1.62 Å
O ×1 at 0.6590 0.6449 0.1850; neighbours 2 P at 1.58–1.65 Å
O ×1 at 0.6709 0.8732 0.6670; neighbours 2 P at 1.59–1.62 Å
O ×1 at 0.3211 0.3723 0.8351; neighbours 2 P at 1.59 Å
O ×1 at 0.6311 0.4925 0.8283; neighbours 1 P at 1.52 Å, 1 Cr at 2.04 Å, 1 Mg at 2.21 Å
O ×1 at 0.3651 0.0209 0.6428; neighbours 1 P at 1.48 Å, 1 Cr at 2.00 Å
O ×1 at 0.3572 0.4918 0.1588; neighbours 1 P at 1.49 Å, 1 Cr at 1.98 Å
O ×1 at 0.6343 0.9993 0.3422; neighbours 1 P at 1.49 Å, 1 Cr at 1.98 Å
O ×1 at 0.9714 0.7884 0.8642; neighbours 1 P at 1.53 Å, 2 Cr at 2.06–2.09 Å
O ×1 at 0.0259 0.2999 0.6290; neighbours 1 P at 1.54 Å, 2 Cr at 2.04–2.07 Å
O ×1 at 0.0187 0.2066 0.1264; neighbours 1 P at 1.54 Å, 2 Cr at 2.02 Å
O ×1 at 0.9735 0.7164 0.3643; neighbours 1 P at 1.52 Å, 2 Cr at 2.04 Å
O ×1 at 0.0022 0.4111 0.8750; neighbours 1 P at 1.51 Å, 2 Cr at 2.03–2.32 Å
O ×1 at 0.9881 0.9036 0.6175; neighbours 1 P at 1.50 Å, 2 Cr at 2.01–2.34 Å
O ×1 at 0.9674 0.5941 0.1150; neighbours 1 P at 1.50 Å, 2 Cr at 2.03–2.27 Å
O ×1 at 0.0210 0.0895 0.3745; neighbours 1 P at 1.51 Å, 2 Cr at 2.01–2.25 Å
Volume 256.8 Å³ per formula unit, formation energy -2.454 eV/atom

### K2TlNbF6
Space group P-1 (No. 2), 10 atoms in the conventional cell
Cell: a = 6.269 Å, b = 6.293 Å, c = 6.480 Å, α = 62.21 °, β = 61.19 °, γ = 60.52 °
K ×2 at 0.2662 0.2397 0.2204; neighbours 6 F at 2.62–3.01 Å
Nb ×1 at 0.0000 0.0000 0.0000; neighbours 6 F at 2.06–2.13 Å
Tl ×1 at 0.5000 0.5000 0.5000; neighbours 6 F at 2.61–2.82 Å
F ×2 at 0.9277 0.1672 0.6703; neighbours 1 Nb at 2.06 Å, 2 K at 2.64–3.01 Å, 1 Tl at 2.82 Å
F ×2 at 0.7003 0.8475 0.1546; neighbours 1 Nb at 2.13 Å, 1 Tl at 2.61 Å, 2 K at 2.62 Å
F ×2 at 0.2853 0.6889 0.8836; neighbours 1 Nb at 2.06 Å, 2 K at 2.66–2.77 Å, 1 Tl at 2.71 Å
Volume 186.0 Å³ per formula unit, formation energy -2.700 eV/atom

### NaSrBiZrO6
Space group F-43m (No. 216), 40 atoms in the conventional cell
Cell: a = 8.201 Å
Na ×4 at 0.2500 0.7500 0.7500; neighbours 12 O at 2.90 Å
Sr ×4 at 0.7500 0.7500 0.7500; neighbours 12 O at 2.90 Å
Zr ×4 at 0.0000 0.0000 0.5000; neighbours 6 O at 2.05 Å
Bi ×4 at 0.5000 0.5000 0.0000; neighbours 6 O at 2.05 Å
O ×24 at 0.7495 0.5000 0.0000; neighbours 1 Bi at 2.05 Å, 1 Zr at 2.05 Å, 2 Na at 2.90 Å, 2 Sr at 2.90 Å
Volume 137.9 Å³ per formula unit, formation energy -2.413 eV/atom
Same arrangement of atoms: EuHfZrSnO6, CaTiSnNbO6, BaNiCeEuO6, BaSrYNbO6

### Mg149In
Space group P-6m2 (No. 187), 150 atoms in the conventional cell
Cell: a = 15.890 Å, c = 15.554 Å
Mg ×6 at 0.1340 0.6676 0.0000; neighbours 11 Mg at 3.15–3.20 Å, 1 In at 3.17 Å
Mg ×3 at 0.1334 0.8666 0.0000; neighbours 12 Mg at 3.17 Å
Mg ×3 at 0.9334 0.8668 0.0000; neighbours 12 Mg at 3.17 Å
Mg ×3 at 0.5329 0.0658 0.0000; neighbours 12 Mg at 3.17–3.19 Å
Mg ×6 at 0.3333 0.0669 0.0000; neighbours 12 Mg at 3.17–3.19 Å
Mg ×3 at 0.7334 0.2666 0.0000; neighbours 12 Mg at 3.17–3.19 Å
Mg ×12 at 0.3997 0.9994 0.1664; neighbours 12 Mg at 3.17 Å
Mg ×12 at 0.9999 0.8001 0.1666; neighbours 12 Mg at 3.17 Å
Mg ×2 at 0.0000 0.0000 0.1667; neighbours 12 Mg at 3.18 Å
Mg ×6 at 0.8000 0.2000 0.1665; neighbours 12 Mg at 3.17 Å
Mg ×6 at 0.5999 0.1998 0.1664; neighbours 12 Mg at 3.17 Å
Mg ×6 at 0.3999 0.7998 0.1666; neighbours 11 Mg at 3.17 Å, 1 In at 3.17 Å
Mg ×6 at 0.6006 0.8003 0.1671; neighbours 12 Mg at 3.17–3.18 Å
Mg ×6 at 0.5333 0.0665 0.3330; neighbours 12 Mg at 3.17 Å
Mg ×6 at 0.9333 0.8666 0.3333; neighbours 12 Mg at 3.18 Å
Mg ×12 at 0.9334 0.6666 0.3332; neighbours 12 Mg at 3.18 Å
Mg ×2 at 0.3333 0.6667 0.3331; neighbours 12 Mg at 3.17 Å
Mg ×6 at 0.1333 0.8667 0.3333; neighbours 12 Mg at 3.17 Å
Mg ×6 at 0.7333 0.2667 0.3332; neighbours 12 Mg at 3.18 Å
Mg ×12 at 0.1334 0.6667 0.3335; neighbours 12 Mg at 3.17 Å
Mg ×3 at 0.4000 0.8000 0.5000; neighbours 12 Mg at 3.17 Å
Mg ×3 at 0.2000 0.8000 0.5000; neighbours 12 Mg at 3.17 Å
Mg ×6 at 0.8000 0.7999 0.5000; neighbours 12 Mg at 3.18 Å
Mg ×6 at 0.4001 0.0001 0.5000; neighbours 12 Mg at 3.18 Å
Mg ×1 at 0.0000 0.0000 0.5000; neighbours 12 Mg at 3.18 Å
Mg ×3 at 0.8000 0.2000 0.5000; neighbours 12 Mg at 3.18 Å
Mg ×3 at 0.6000 0.2000 0.5000; neighbours 12 Mg at 3.18 Å
In ×1 at 0.3333 0.6667 0.0000; neighbours 12 Mg at 3.17 Å
Volume 3400.9 Å³ per formula unit, formation energy -0.002 eV/atom
Same arrangement of atoms: Mg149Fe, LiMg149, Mg149Re, Mg149Rh